## Polymorphs of LiAgIn2 (calculated, from a machine-learned potential, ±7 meV/atom)

A) Fm-3m, 76.1 Å³ per formula unit, energy above the lowest 0 meV/atom; a = 6.728 Å
   Li (0.000, 0.500, 0.500): 8 In at 2.91 Å, 6 Ag at 3.36 Å
   In (0.750, 0.750, 0.250): 4 Ag at 2.91 Å, 4 Li at 2.91 Å, 6 In at 3.36 Å
   Ag (0.000, 0.500, 0.000): 8 In at 2.91 Å, 6 Li at 3.36 Å

B) Cmmm, 77.6 Å³ per formula unit, energy above the lowest 22 meV/atom; a = 5.982 Å, b = 8.469 Å, c = 3.062 Å
   Li (0.500, 0.000, 0.000): 2 Ag at 2.99 Å, 8 In at 3.01 Å, 2 Li at 3.06 Å
   In (0.250, 0.750, 0.500): 4 In at 2.99–3.06 Å, 4 Ag at 3.01 Å, 4 Li at 3.01 Å
   Ag (0.000, 0.000, 0.000): 2 Li at 2.99 Å, 8 In at 3.01 Å, 2 Ag at 3.06 Å